## Relaxed crystal structure (computed, ±0.05 eV/atom)

Pr3Tl
Space group Pm-3m (No. 221), 4 atoms in the conventional cell
Cell: a = 4.901 Å
Pr ×3 at 0.0000 0.5000 0.0000; neighbours 4 Tl at 3.47 Å, 14 Pr at 3.47–4.90 Å
Tl ×1 at 0.5000 0.5000 0.5000; neighbours 12 Pr at 3.47 Å
Volume 117.7 Å³ per formula unit, formation energy -0.348 eV/atom